Crystal structures (computed, machine-learned potential, ±3 kJ/mol per atom)

### ZnTiGe2O6
Space group C2/c (No. 15), 40 atoms in the conventional cell
Cell: a = 10.506 Å, b = 8.725 Å, c = 4.964 Å, β = 102.83 °
Ti ×4 at 0.5000 0.6010 0.7500; neighbours 6 O at 1.88–2.12 Å
Zn ×4 at 0.5000 0.1530 0.7500; neighbours 4 O at 1.99–2.02 Å
Ge ×8 at 0.7134 0.8723 0.8680; neighbours 4 O at 1.84–1.89 Å, 1 Ge at 2.53 Å
O ×8 at 0.6471 0.0410 0.6448; neighbours 2 Ge at 1.84–1.88 Å, 1 Zn at 1.99 Å
O ×8 at 0.5950 0.2477 0.1104; neighbours 1 Ti at 1.88 Å, 1 Ge at 1.89 Å, 1 Zn at 2.02 Å
O ×8 at 0.8871 0.9322 0.8965; neighbours 1 Ge at 1.87 Å, 2 Ti at 1.91–2.12 Å
Volume 110.9 Å³ per formula unit, formation energy -2026 kJ/mol

---

### Tm2GeO5
Space group C2/c (No. 15), 32 atoms in the conventional cell
Cell: a = 10.740 Å, b = 5.171 Å, c = 7.187 Å, β = 109.91 °
Tm ×8 at 0.8305 0.5351 0.1701; neighbours 7 O at 2.16–2.50 Å
Ge ×4 at 0.5000 0.5000 0.5000; neighbours 6 O at 1.83–1.95 Å
O ×8 at 0.8701 0.2404 0.9764; neighbours 1 Ge at 1.83 Å, 3 Tm at 2.20–2.50 Å
O ×8 at 0.8540 0.2429 0.3958; neighbours 1 Ge at 1.95 Å, 3 Tm at 2.16–2.37 Å
O ×4 at 0.5000 0.3579 0.2500; neighbours 2 Ge at 1.94 Å, 2 Tm at 2.39 Å
Volume 93.8 Å³ per formula unit, formation energy -2461 kJ/mol

---

### Tm2GeO5
Space group P2_1/c (No. 14), 32 atoms in the conventional cell
Cell: a = 9.193 Å, b = 6.828 Å, c = 6.676 Å, β = 98.48 °
Tm ×4 at 0.0300 0.1200 0.7293; neighbours 7 O at 2.19–2.52 Å
Tm ×4 at 0.3491 0.1430 0.4809; neighbours 7 O at 2.19–2.42 Å
Ge ×4 at 0.2997 0.6020 0.4840; neighbours 4 O at 1.72–1.78 Å
O ×4 at 0.1080 0.8530 0.9733; neighbours 1 Ge at 1.78 Å, 3 Tm at 2.34–2.52 Å
O ×4 at 0.1049 0.3802 0.9143; neighbours 4 Tm at 2.19–2.31 Å
O ×4 at 0.2806 0.0674 0.7791; neighbours 1 Ge at 1.78 Å, 3 Tm at 2.23–2.42 Å
O ×4 at 0.4021 0.6866 0.9869; neighbours 1 Ge at 1.72 Å, 2 Tm at 2.28–2.30 Å
O ×4 at 0.3637 0.4267 0.6636; neighbours 1 Ge at 1.73 Å, 2 Tm at 2.19–2.28 Å
Volume 103.6 Å³ per formula unit, formation energy -2537 kJ/mol